## NbGSi (Pnma), G = Co, Rh and Ir (computed, from a machine-learned potential, ±1.2 kcal/mol per atom)

compound,a (Å),b (Å),c (Å),volume per formula unit (Å³),G–Si distance (Å),formation energy from the elements (kcal/mol)
NbCoSi,6.218,3.640,7.046,39.9,2.29,-52
NbRhSi,6.390,3.733,7.278,43.4,2.37,-63
NbIrSi,6.420,3.772,7.249,43.9,2.39,-60


## Crystal structures (±0.03 eV/atom)

Na12Mg10Nb2Si3S15O72
Space group P1 (No. 1), 114 atoms in the conventional cell
Cell: a = 8.686 Å, b = 8.705 Å, c = 21.898 Å, α = 89.94 °, β = 89.95 °, γ = 60.10 °
Na: neighbours 5 to 9 O at 2.21–3.04 Å
Mg: neighbours 6 O at 1.89–2.36 Å
Nb: neighbours 6 O at 1.76–2.10 Å
Si: neighbours 4 O at 1.58–1.81 Å
S: neighbours 4 O at 1.43–1.53 Å
O: neighbours 0 to 1 Si at 1.58–1.81 Å, 0 to 1 Mg at 1.89–2.36 Å, 0 to 3 Na at 2.21–3.04 Å, 0 to 1 S at 1.43–1.53 Å, 0 to 1 Nb at 1.76–2.10 Å
Volume 1435.4 Å³ per formula unit, formation energy -2.245 eV/atom

LiNiFeO4
Space group Imma (No. 74), 28 atoms in the conventional cell
Cell: a = 5.574 Å, b = 5.615 Å, c = 8.313 Å
Li ×4 at 0.0000 0.2500 0.6182
Fe ×4 at 0.2500 0.7500 0.7500
Ni ×4 at 0.5000 0.0000 0.5000
O ×8 at 0.5000 0.0269 0.2546
O ×8 at 0.7254 0.2500 0.4785
Volume 65.1 Å³ per formula unit, formation energy -1.472 eV/atom

Ca2SnS4
Space group Pbca (No. 61), 28 atoms in the conventional cell
Cell: a = 6.772 Å, b = 7.267 Å, c = 13.325 Å
Ca ×8 at 0.4923 0.4011 0.8558
Sn ×4 at 0.5000 0.5000 0.5000
S ×8 at 0.3116 0.1963 0.5527
S ×8 at 0.6182 0.5389 0.6724
Volume 163.9 Å³ per formula unit, formation energy -1.529 eV/atom


## Na9Mg2Nb4Si6P3O36 polymorphs (±7 meV/atom)

A) P1, 745.5 Å³ per formula unit, energy above the lowest 16 meV/atom
   Na: 6 to 9 O at 2.23–3.05 Å
   Mg: 6 O at 1.92–2.32 Å
   Nb: 6 O at 1.84–2.17 Å
   Si: 4 O at 1.54–1.70 Å
   P: 4 O at 1.48–1.59 Å
   O: 0 to 1 Si at 1.54–1.70 Å, 0 to 1 Nb at 1.84–2.17 Å, 0 to 3 Na at 2.23–3.05 Å, 0 to 1 Mg at 1.92–2.32 Å, 0 to 1 P at 1.48–1.59 Å
B) P1, 749.4 Å³ per formula unit, energy above the lowest 0 meV/atom
   Na: 5 to 8 O at 2.21–3.05 Å
   Mg: 6 O at 1.89–2.41 Å
   Nb: 6 O at 1.83–2.14 Å
   Si: 4 O at 1.55–1.70 Å
   P: 4 O at 1.48–1.59 Å
   O: 0 to 1 P at 1.48–1.59 Å, 0 to 1 Mg at 1.89–2.41 Å, 0 to 3 Na at 2.21–3.05 Å, 0 to 1 Si at 1.55–1.70 Å, 0 to 1 Nb at 1.83–2.14 Å